Bond lengths by coordination number (calculated, machine-learned potential)

bond: Mn–Br, Tc–Br, Re–Br
neighbours: 6, 6, 6
average length, median (Å): 2.67, 2.50, 2.51
average length, middle 80% (Å): 2.66–2.69, 2.44–2.52, 2.44–2.54
crystals: 15, 5, 5
example: Li2MnBr4, TcBr3, RhReN5Br6Cl

Lowest-energy products of mixtures of solids, 0 K

MnBr2 + 2 Na ⟶ Mn + 2 NaBr
Formation energies (kcal/mol): MnBr2 -92; Na 0; Mn 0; NaBr -85.
ΔE = 1×(0) + 2×(-85) − 1×(-92) − 2×(0) = -78 ± 2 kcal/mol

ThBr4 + CaBr2: no products of lower energy found

Tm2S3 + Ag: no products of lower energy found

PdF4 + Hg2F2 ⟶ 2 HgF2 + PdF2
Formation energies (kcal/mol): PdF4 -131; Hg2F2 -117; HgF2 -107; PdF2 -86.
ΔE = 2×(-107) + 1×(-86) − 1×(-131) − 1×(-117) = -52 ± 1.5 kcal/mol

MnBr2 + ThBr4: no products of lower energy found
12 GeS + 4 CeS2 → 5 Ge + 4 GeS2 + Ce4Ge3S12   -177 ± 120 kJ/mol

MnBr2 + PBr5: no products of lower energy found
HoF3 + Zr: no products of lower energy found
PtS + H2S: no products of lower energy found
Er2O3 + OsO2: no products of lower energy found

Polymorphs of MnBr2 (±1.9 kJ/mol)

1) R-3m, 80.3 Å³ per formula unit, energy above the lowest 0.3 kJ/mol
   Mn: 6 Br at 2.68 Å
   Br: 3 Mn at 2.68 Å

2) P-3m1, 80.0 Å³ per formula unit, energy above the lowest 0.0 kJ/mol
   Mn: 6 Br at 2.69 Å
   Br: 3 Mn at 2.69 Å

3) Fd-3m, 80.4 Å³ per formula unit, energy above the lowest 0.4 kJ/mol
   Mn: 6 Br at 2.68 Å
   Br: 3 Mn at 2.68 Å

Bromides of Mo (±3 kJ/mol per atom of the compound)

| compound | Br per Mo | formation energy per Mo (kJ/mol) | formation energy per Br (kJ/mol) |
| --- | --- | --- | --- |
| MoBr2 | 2.00 | -214 | -107 |
| MoBr3 | 3.00 | -255 | -85 |

2 MoBr2 + Br2 -> 2 MoBr3: -81 ± 15 kJ/mol, or -41 per Br

K2XMoBr6, X = Li, Na and Rb, space group Fm-3m (No. 225) (±0.7 kcal/mol per atom)

{"compound": "K2LiMoBr6", "a (Å)": "10.446", "volume per formula unit (Å³)": "285.0", "X–Br distance (Å)": "2.65", "formation energy from the elements (kcal/mol)": "-320"}
{"compound": "K2NaMoBr6", "a (Å)": "10.725", "volume per formula unit (Å³)": "308.5", "X–Br distance (Å)": "2.79", "formation energy from the elements (kcal/mol)": "-321"}
{"compound": "K2RbMoBr6", "a (Å)": "11.377", "volume per formula unit (Å³)": "368.2", "X–Br distance (Å)": "3.12", "formation energy from the elements (kcal/mol)": "-316"}

Bond lengths by coordination number

Mo(III)–Br: neighbours 6; average length, median 2.57 Å; average length, middle 80% 2.57–2.58 Å; crystals 10; example Cs2NaMoBr6.